## LU8Se17 in C2/m (No. 12): L = V, Cr, Mn and Fe (calculated, from a machine-learned potential, ±0.04 eV/atom)

compound,a (Å),b (Å),c (Å),β (°),volume per formula unit (Å³),L–Se distance (Å),energy of formation (eV/atom)
VU8Se17,13.855,8.768,10.867,101.4,646.9,2.45,-1.534
CrU8Se17,13.828,8.769,10.874,101.6,645.7,2.43,-1.526
MnU8Se17,13.914,8.755,10.932,101.8,651.9,2.50,-1.529
FeU8Se17,13.870,8.746,10.887,101.7,646.6,2.46,-1.483